# Relaxed crystal structures (calculated, machine-learned potential, ±3 kJ/mol per atom)

### Mn2Cr3O12
Space group P2_1/c (No. 14), 68 atoms in the conventional cell
Cell: a = 8.777 Å, b = 8.967 Å, c = 14.509 Å, β = 125.58 °
Mn ×4; neighbours 6 O at 1.87–2.26 Å
Mn ×4; neighbours 6 O at 1.87–2.18 Å
Cr ×4; neighbours 4 O at 1.62–1.68 Å
Cr ×4; neighbours 4 O at 1.61–1.67 Å
Cr ×4; neighbours 4 O at 1.61–1.66 Å
O ×4; neighbours 1 Cr at 1.62 Å, 1 Mn at 2.12 Å
O ×4; neighbours 1 Cr at 1.61 Å, 1 Mn at 2.26 Å
O ×4; neighbours 1 Cr at 1.63 Å, 1 Mn at 2.17 Å
O ×4; neighbours 1 Cr at 1.61 Å, 1 Mn at 2.18 Å
O ×4; neighbours 1 Cr at 1.68 Å, 1 Mn at 1.87 Å
O ×4; neighbours 1 Cr at 1.67 Å, 1 Mn at 1.89 Å
O ×4; neighbours 1 Cr at 1.65 Å, 1 Mn at 1.92 Å
O ×4; neighbours 1 Cr at 1.66 Å, 1 Mn at 1.89 Å
O ×4; neighbours 1 Cr at 1.66 Å, 1 Mn at 1.90 Å
O ×4; neighbours 1 Cr at 1.68 Å, 1 Mn at 1.87 Å
O ×4; neighbours 1 Cr at 1.67 Å, 1 Mn at 1.92 Å
O ×4; neighbours 1 Cr at 1.66 Å, 1 Mn at 1.91 Å
Volume 232.2 Å³ per formula unit, formation energy -2771 kJ/mol

### SrLaMnTiO6
Space group P-1 (No. 2), 40 atoms in the conventional cell
Cell: a = 5.533 Å, b = 7.831 Å, c = 10.920 Å, α = 90.61 °, β = 90.68 °, γ = 90.36 °
Sr ×2; neighbours 12 O at 2.56–3.07 Å
Sr ×2; neighbours 12 O at 2.51–3.10 Å
La ×2; neighbours 12 O at 2.43–3.10 Å
La ×2; neighbours 12 O at 2.44–3.14 Å
Ti ×2; neighbours 6 O at 1.89–2.00 Å
Ti ×2; neighbours 6 O at 1.92–1.99 Å
Mn ×2; neighbours 6 O at 1.89–2.08 Å
Mn ×2; neighbours 6 O at 1.89–2.11 Å
O ×2; neighbours 2 Ti at 1.92–1.99 Å, 4 Sr at 2.57–2.95 Å
O ×2; neighbours 2 Ti at 1.93–2.00 Å, 3 Sr at 2.57–2.97 Å, 1 La at 2.70 Å
O ×2; neighbours 1 Mn at 1.93 Å, 1 Ti at 1.97 Å, 2 Sr at 2.56–2.70 Å, 2 La at 2.79–2.96 Å
O ×2; neighbours 2 Ti at 1.93–1.97 Å, 4 Sr at 2.56–2.94 Å
O ×2; neighbours 2 Ti at 1.94–1.99 Å, 3 Sr at 2.57–2.96 Å, 1 La at 2.76 Å
O ×2; neighbours 2 Mn at 1.89–2.11 Å, 4 La at 2.46–3.09 Å
O ×2; neighbours 1 Ti at 1.97 Å, 1 Mn at 1.98 Å, 2 La at 2.47–2.75 Å, 2 Sr at 2.81–3.07 Å
O ×2; neighbours 1 Ti at 1.91 Å, 1 Mn at 1.96 Å, 2 Sr at 2.51–2.77 Å, 2 La at 2.80–3.04 Å
O ×2; neighbours 2 Mn at 1.89–2.08 Å, 3 La at 2.44–3.10 Å, 1 Sr at 2.84 Å
O ×2; neighbours 2 Mn at 1.89–2.08 Å, 3 La at 2.43–3.10 Å, 1 Sr at 2.74 Å
O ×2; neighbours 1 Ti at 1.89 Å, 1 Mn at 2.09 Å, 2 La at 2.46–2.69 Å, 2 Sr at 2.83–3.10 Å
O ×2; neighbours 2 Mn at 1.95 Å, 4 La at 2.43–3.14 Å
Volume 118.3 Å³ per formula unit, formation energy -3117 kJ/mol

---

# Relaxed crystal structures (±5 kJ/mol per atom)

Li2Al2H4Si3O12
Space group Fdd2 (No. 43), 184 atoms in the conventional cell
Cell: a = 17.368 Å, b = 18.660 Å, c = 6.438 Å
Li ×16; neighbours 5 O at 2.07–2.35 Å
Al ×16; neighbours 4 O at 1.73–1.76 Å
Si ×16; neighbours 4 O at 1.60–1.63 Å
Si ×8; neighbours 4 O at 1.61–1.62 Å
H ×16; neighbours 1 O at 0.98 Å
H ×16; neighbours 1 O at 0.97 Å
O ×16; neighbours 2 Si at 1.62 Å
O ×16; neighbours 1 Si at 1.62 Å, 1 Al at 1.76 Å, 1 Li at 2.07 Å
O ×16; neighbours 1 Si at 1.61 Å, 1 Al at 1.74 Å, 1 Li at 2.16 Å
O ×16; neighbours 1 Si at 1.61 Å, 1 Al at 1.73 Å
O ×16; neighbours 2 H at 0.97 Å, 2 Li at 2.10–2.35 Å
O ×16; neighbours 1 Si at 1.60 Å, 1 Al at 1.73 Å, 1 Li at 2.15 Å
Volume 260.8 Å³ per formula unit, formation energy -5853 kJ/mol

CaCd2In
Space group I4/mmm (No. 139), 8 atoms in the conventional cell
Cell: a = 5.116 Å, c = 7.210 Å
Ca ×2; neighbours 8 Cd at 3.13 Å, 6 In at 3.60 Å
Cd ×4; neighbours 4 In at 3.13 Å, 4 Ca at 3.13 Å
In ×2; neighbours 8 Cd at 3.13 Å, 6 Ca at 3.60 Å
Volume 94.3 Å³ per formula unit, formation energy -94 kJ/mol

W2NiB2
Space group Immm (No. 71), 10 atoms in the conventional cell
Cell: a = 3.187 Å, b = 4.547 Å, c = 7.060 Å
Ni ×2; neighbours 4 B at 2.09 Å, 8 W at 2.65–2.68 Å
B ×4; neighbours 1 B at 1.85 Å, 2 Ni at 2.09 Å, 6 W at 2.32–2.51 Å
W ×4; neighbours 6 B at 2.32–2.51 Å, 4 Ni at 2.65–2.68 Å, 7 W at 2.83–3.19 Å
Volume 51.1 Å³ per formula unit, formation energy -208 kJ/mol

Ho2AgSb3
Space group Cm (No. 8), 12 atoms in the conventional cell
Cell: a = 7.656 Å, b = 4.421 Å, c = 9.949 Å, β = 104.57 °
Ho ×2; neighbours 6 Sb at 3.06 Å, 1 Ag at 3.28 Å, 9 Ho at 4.26–4.42 Å
Ho ×2; neighbours 6 Sb at 3.03–3.08 Å, 3 Ag at 3.89 Å, 9 Ho at 4.26–4.42 Å
Ag ×2; neighbours 6 Sb at 2.86–3.05 Å, 4 Ho at 3.28–3.89 Å
Sb ×2; neighbours 3 Ag at 2.86 Å, 1 Sb at 2.89 Å, 3 Ho at 3.03 Å
Sb ×2; neighbours 1 Sb at 2.89 Å, 3 Ag at 2.99–3.05 Å, 3 Ho at 3.06 Å
Sb ×2; neighbours 6 Ho at 3.06–3.08 Å
Volume 163.0 Å³ per formula unit, formation energy -436 kJ/mol

Na4Al3FeO8
Space group P1 (No. 1), 16 atoms in the conventional cell
Cell: a = 5.232 Å, b = 5.456 Å, c = 7.019 Å, α = 90.02 °, β = 90.06 °, γ = 90.08 °
Na ×1; neighbours 5 O at 2.32–2.93 Å
Na ×1; neighbours 5 O at 2.28–2.95 Å
Na ×1; neighbours 5 O at 2.25–2.99 Å
Na ×1; neighbours 5 O at 2.30–2.95 Å
Al ×1; neighbours 4 O at 1.76 Å
Al ×1; neighbours 4 O at 1.76 Å
Al ×1; neighbours 4 O at 1.75–1.77 Å
Fe ×1; neighbours 4 O at 1.86–1.88 Å
O ×1; neighbours 1 Al at 1.76 Å, 1 Fe at 1.88 Å, 2 Na at 2.30–2.32 Å
O ×1; neighbours 1 Al at 1.76 Å, 1 Fe at 1.86 Å, 2 Na at 2.25–2.28 Å
O ×1; neighbours 2 Al at 1.75 Å, 2 Na at 2.28–2.31 Å
O ×1; neighbours 2 Al at 1.76 Å, 2 Na at 2.32 Å
O ×1; neighbours 1 Al at 1.77 Å, 1 Fe at 1.88 Å, 3 Na at 2.31–2.93 Å
O ×1; neighbours 2 Al at 1.77 Å, 3 Na at 2.36–2.95 Å
O ×1; neighbours 2 Al at 1.76 Å, 3 Na at 2.32–2.99 Å
O ×1; neighbours 1 Al at 1.77 Å, 1 Fe at 1.87 Å, 3 Na at 2.27–2.95 Å
Volume 200.4 Å³ per formula unit, formation energy -4095 kJ/mol

C2H6N3O2S
Space group C2/c (No. 15), 112 atoms in the conventional cell
Cell: a = 19.824 Å, b = 6.454 Å, c = 9.263 Å, β = 112.90 °
H ×8; neighbours 1 N at 1.02 Å
H ×8; neighbours 1 O at 0.97 Å
H ×8; neighbours 1 O at 0.98 Å
H ×8; neighbours 1 O at 0.98 Å
H ×8; neighbours 1 N at 1.02 Å
H ×8; neighbours 1 O at 0.98 Å
C ×8; neighbours 2 N at 1.32 Å, 1 S at 1.74 Å
C ×8; neighbours 1 N at 1.30 Å, 1 C at 1.44 Å, 1 S at 1.73 Å
S ×8; neighbours 2 C at 1.73 Å
N ×8; neighbours 2 H at 1.02 Å, 1 C at 1.34 Å
N ×8; neighbours 1 C at 1.30 Å, 1 N at 1.36 Å
N ×8; neighbours 1 C at 1.32 Å, 1 N at 1.36 Å
O ×8; neighbours 2 H at 0.98 Å
O ×8; neighbours 2 H at 0.97 Å
Volume 136.5 Å³ per formula unit, formation energy -529 kJ/mol